Nb2N polymorphs (calculated, machine-learned potential, ±1.9 kJ/mol)

A) P-3m1, 40.5 Å³ per formula unit, relative energy 37.1 kJ/mol; a = 3.103 Å, c = 4.857 Å
   Nb (0.667, 0.333, 0.750): 3 N at 2.16 Å
   N (0.000, 0.000, 0.000): 6 Nb at 2.16 Å

B) P-31m, 39.9 Å³ per formula unit, relative energy 0.0 kJ/mol; a = 5.285 Å, c = 4.950 Å
   Nb (0.667, 0.667, 0.752): 3 N at 2.15 Å
   N (0.667, 0.333, 0.500): 6 Nb at 2.16 Å
   N (0.000, 0.000, 0.000): 6 Nb at 2.15 Å